# Mixtures of solids and their lowest-energy products at 0 K (calculated)

Lu2Se3 + SrSe -> SrLu2Se4   -26 ± 20 kJ/mol
DyCl3 + Sn: no products of lower energy found
PBr3 + EuBr3: no products of lower energy found
TcI4 + SmI3: no products of lower energy found
GaBr3 + Pr -> Ga + PrBr3   -474 ± 10 kJ/mol
Sm2S3 + Hg: no products of lower energy found
HgI2 + 2 Rb -> Hg + 2 RbI   -562 ± 10 kJ/mol
MnS + Mo: no products of lower energy found
In2Se3 + Al2Se3 -> 2 AlInSe3   -10 ± 30 kJ/mol
NdI3 + Mn: no products of lower energy found

---

PtI4 + 4 Na ⟶ Pt + 4 NaI   -1099 ± 17 kJ/mol
LaBr3 + Tb: no products of lower energy found
BeO + BaO: no products of lower energy found
Gd2Se3 + Tm2Se3: no products of lower energy found
BaO + Tl: no products of lower energy found
BaI2 + Sr: no products of lower energy found
10 CuS + 6 PtS ⟶ Cu7S4 + 3 CuPt2S4   -42 ± 70 kJ/mol
Na2S + U: no products of lower energy found

---

HF + NaF = NaHF2   -9 ± 3 kcal/mol
NdBr3 + CsBr: no products of lower energy found
SiO2 + In: no products of lower energy found
Ge3N4 + PrN: no products of lower energy found